Relaxed crystal structures (calculated, ±0.05 eV/atom)

MgP4Cl10O6
Space group P-1 (No. 2), 42 atoms in the conventional cell
Cell: a = 9.808 Å, b = 10.667 Å, c = 11.173 Å, α = 110.13 °, β = 94.60 °, γ = 117.28 °
Mg ×2 at 0.7588 0.9857 0.0561; neighbours 6 O at 2.00–2.13 Å
P ×2 at 0.9863 0.8435 0.0867; neighbours 2 O at 1.47 Å, 2 Cl at 2.01–2.04 Å
P ×2 at 0.3863 0.7663 0.8550; neighbours 2 O at 1.47 Å, 2 Cl at 2.01–2.03 Å
P ×2 at 0.4446 0.1703 0.7493; neighbours 1 O at 1.46 Å, 3 Cl at 1.97–1.99 Å
P ×2 at 0.9034 0.7055 0.6758; neighbours 1 O at 1.45 Å, 3 Cl at 1.97 Å
Cl ×2 at 0.3900 0.1186 0.5569; neighbours 1 P at 1.99 Å
Cl ×2 at 0.5098 0.6145 0.1602; neighbours 1 P at 1.97 Å
Cl ×2 at 0.6834 0.6559 0.6723; neighbours 1 P at 1.97 Å
Cl ×2 at 0.6531 0.1864 0.7901; neighbours 1 P at 1.97 Å
Cl ×2 at 0.9521 0.6290 0.9904; neighbours 1 P at 2.01 Å
Cl ×2 at 0.0632 0.2600 0.4850; neighbours 1 P at 1.98 Å
Cl ×2 at 0.1003 0.4909 0.3599; neighbours 1 P at 1.98 Å
Cl ×2 at 0.3925 0.7482 0.6686; neighbours 1 P at 2.03 Å
Cl ×2 at 0.7631 0.4580 0.1818; neighbours 1 P at 2.01 Å
Cl ×2 at 0.9861 0.1303 0.7216; neighbours 1 P at 2.04 Å
O ×2 at 0.0219 0.8364 0.7982; neighbours 1 P at 1.45 Å, 1 Mg at 2.11 Å
O ×2 at 0.1425 0.9594 0.0839; neighbours 1 P at 1.47 Å, 1 Mg at 2.02 Å
O ×2 at 0.3194 0.0560 0.7814; neighbours 1 P at 1.46 Å, 1 Mg at 2.13 Å
O ×2 at 0.6904 0.1442 0.0936; neighbours 1 P at 1.47 Å, 1 Mg at 2.02 Å
O ×2 at 0.1641 0.1647 0.9587; neighbours 1 P at 1.47 Å, 1 Mg at 2.03 Å
O ×2 at 0.4552 0.1893 0.0711; neighbours 1 P at 1.47 Å, 1 Mg at 2.00 Å
Volume 467.5 Å³ per formula unit, formation energy −1.663 eV/atom

EuPtP
Space group P-6m2 (No. 187), 3 atoms in the conventional cell
Cell: a = 4.078 Å, c = 4.327 Å
Eu ×1 at 0.0000 0.0000 0.5000; neighbours 6 Pt at 3.20 Å, 6 P at 3.20 Å, 8 Eu at 4.08–4.33 Å
P ×1 at 0.6667 0.3333 0.0000; neighbours 3 Pt at 2.35 Å, 6 Eu at 3.20 Å
Pt ×1 at 0.3333 0.6667 0.0000; neighbours 3 P at 2.35 Å, 6 Eu at 3.20 Å
Volume 62.3 Å³ per formula unit, formation energy −1.144 eV/atom
Same arrangement of atoms: PrCuSi

CaScAlSiO6
Space group P2_1/c (No. 14), 40 atoms in the conventional cell
Cell: a = 5.432 Å, b = 8.976 Å, c = 9.892 Å, β = 106.21 °
Ca ×4 at 0.2501 0.8125 0.0018; neighbours 8 O at 2.33–2.67 Å
Sc ×4 at 0.7584 0.9040 0.5008; neighbours 6 O at 1.97–2.25 Å
Al ×4 at 0.9437 0.5898 0.7109; neighbours 4 O at 1.71–1.79 Å
Si ×4 at 0.5603 0.5940 0.2923; neighbours 4 O at 1.61–1.65 Å
O ×4 at 0.6307 0.9851 0.1485; neighbours 1 Si at 1.65 Å, 1 Al at 1.77 Å, 2 Ca at 2.54–2.67 Å
O ×4 at 0.1489 0.4717 0.6445; neighbours 1 Si at 1.64 Å, 1 Al at 1.79 Å, 2 Ca at 2.55–2.66 Å
O ×4 at 0.9664 0.7553 0.6291; neighbours 1 Al at 1.71 Å, 1 Sc at 1.97 Å, 1 Ca at 2.33 Å
O ×4 at 0.0355 0.5905 0.8936; neighbours 1 Al at 1.73 Å, 2 Sc at 2.07–2.12 Å, 1 Ca at 2.40 Å
O ×4 at 0.4822 0.5904 0.1202; neighbours 1 Si at 1.64 Å, 2 Sc at 2.15–2.25 Å, 1 Ca at 2.47 Å
O ×4 at 0.4667 0.2544 0.1405; neighbours 1 Si at 1.61 Å, 1 Sc at 2.07 Å, 1 Ca at 2.43 Å
Volume 115.8 Å³ per formula unit, formation energy −3.592 eV/atom

IrRhAl2
Space group Fm-3m (No. 225), 16 atoms in the conventional cell
Cell: a = 5.950 Å
Al ×8 at 0.7500 0.7500 0.2500; neighbours 4 Rh at 2.58 Å, 4 Ir at 2.58 Å, 6 Al at 2.98 Å
Ir ×4 at 0.0000 0.5000 0.5000; neighbours 8 Al at 2.58 Å, 6 Rh at 2.98 Å
Rh ×4 at 0.0000 0.0000 0.5000; neighbours 8 Al at 2.58 Å, 6 Ir at 2.98 Å
Volume 52.7 Å³ per formula unit, formation energy −1.042 eV/atom
Same arrangement of atoms: CaAg2Sn, BeCrMn2, MgDyAg2, EuAg2Sn

MgMnVH2P2O10
Space group P1 (No. 1), 17 atoms in the conventional cell
Cell: a = 5.139 Å, b = 5.377 Å, c = 7.206 Å, α = 111.11 °, β = 104.68 °, γ = 98.46 °
Mg ×1 at 0.0682 0.4106 0.8300; neighbours 5 O at 1.97–2.08 Å
Mn ×1 at 0.9999 0.9778 0.0052; neighbours 6 O at 1.84–2.20 Å
V ×1 at 0.4832 0.4737 0.4840; neighbours 6 O at 1.94–2.11 Å
P ×1 at 0.5650 0.8450 0.2296; neighbours 4 O at 1.52–1.54 Å
P ×1 at 0.4299 0.1000 0.7524; neighbours 4 O at 1.52–1.56 Å
H ×1 at 0.9764 0.3964 0.2778; neighbours 1 O at 0.97 Å
H ×1 at 0.9923 0.7046 0.6462; neighbours 1 O at 0.98 Å
O ×1 at 0.8763 0.6546 0.7230; neighbours 1 H at 0.98 Å, 1 Mg at 2.00 Å, 1 Mn at 2.01 Å, 1 V at 2.11 Å
O ×1 at 0.6348 0.1453 0.3857; neighbours 1 P at 1.52 Å, 1 V at 2.00 Å
O ×1 at 0.3291 0.2994 0.6556; neighbours 1 P at 1.56 Å, 1 V at 2.04 Å, 1 Mg at 2.07 Å
O ×1 at 0.7099 0.8096 0.0632; neighbours 1 P at 1.54 Å, 1 Mn at 1.84 Å
O ×1 at 0.2512 0.7377 0.1024; neighbours 1 P at 1.54 Å, 1 Mg at 1.98 Å, 1 Mn at 2.12 Å
O ×1 at 0.7455 0.1872 0.8493; neighbours 1 P at 1.52 Å, 1 Mg at 1.97 Å, 1 Mn at 2.20 Å
O ×1 at 0.2837 0.1522 0.9216; neighbours 1 P at 1.55 Å, 1 Mn at 1.95 Å, 1 Mg at 2.08 Å
O ×1 at 0.6548 0.6629 0.3439; neighbours 1 P at 1.54 Å, 1 V at 1.94 Å
O ×1 at 0.3221 0.7968 0.6007; neighbours 1 P at 1.52 Å, 1 V at 2.03 Å
O ×1 at 0.1200 0.3007 0.2590; neighbours 1 H at 0.97 Å, 1 Mn at 1.89 Å, 1 V at 1.96 Å
Volume 173.3 Å³ per formula unit, formation energy −2.361 eV/atom

CuBr
Space group Fm-3m (No. 225), 8 atoms in the conventional cell
Cell: a = 5.357 Å
Cu ×4 at 0.0000 0.5000 0.5000; neighbours 6 Br at 2.68 Å
Br ×4 at 0.0000 0.0000 0.5000; neighbours 6 Cu at 2.68 Å
Volume 38.4 Å³ per formula unit, formation energy −0.391 eV/atom
Same arrangement of atoms: FeSe, PaN, NiN, PuS

Mg2Ru2H32Cl10O17
Space group P2_1/c (No. 14), 126 atoms in the conventional cell
Cell: a = 8.256 Å, b = 16.364 Å, c = 10.440 Å, β = 95.62 °
Mg ×4 at 0.0152 0.8110 0.7495; neighbours 6 O at 2.04–2.10 Å
H ×4 at 0.0939 0.6560 0.7066; neighbours 1 O at 0.97 Å
H ×4 at 0.9332 0.6770 0.6182; neighbours 1 O at 0.99 Å
H ×4 at 0.2676 0.7498 0.9175; neighbours 1 O at 0.97 Å
H ×4 at 0.1345 0.7862 0.9959; neighbours 1 O at 0.97 Å
H ×4 at 0.1950 0.8797 0.5727; neighbours 1 O at 0.97 Å
H ×4 at 0.3115 0.8721 0.6960; neighbours 1 O at 0.97 Å
H ×4 at 0.0729 0.9465 0.8821; neighbours 1 O at 0.98 Å
H ×4 at 0.9144 0.9595 0.7892; neighbours 1 O at 0.97 Å
H ×4 at 0.8657 0.8873 0.5270; neighbours 1 O at 0.97 Å
H ×4 at 0.7460 0.8362 0.5960; neighbours 1 O at 0.97 Å
H ×4 at 0.7824 0.7084 0.8278; neighbours 1 O at 0.97 Å
H ×4 at 0.7707 0.7939 0.8919; neighbours 1 O at 0.98 Å
H ×4 at 0.7542 0.5925 0.5233; neighbours 1 O at 0.98 Å
H ×4 at 0.6607 0.6622 0.5806; neighbours 1 O at 0.97 Å
H ×4 at 0.6944 0.4550 0.4699; neighbours 1 O at 0.97 Å
H ×4 at 0.6621 0.4764 0.6081; neighbours 1 O at 0.97 Å
Ru ×4 at 0.4737 0.5599 0.8580; neighbours 1 O at 1.77 Å, 5 Cl at 2.34–2.39 Å
Cl ×4 at 0.4537 0.4416 0.7273; neighbours 1 Ru at 2.37 Å
Cl ×4 at 0.7539 0.5653 0.8331; neighbours 1 Ru at 2.36 Å
Cl ×4 at 0.1856 0.5614 0.8648; neighbours 1 Ru at 2.39 Å
Cl ×4 at 0.4261 0.6391 0.6717; neighbours 1 Ru at 2.34 Å
Cl ×4 at 0.4960 0.6842 0.9732; neighbours 1 Ru at 2.36 Å
O ×4 at 0.0395 0.6989 0.6545; neighbours 2 H at 0.97–0.99 Å, 1 Mg at 2.10 Å
O ×4 at 0.1670 0.7809 0.9092; neighbours 2 H at 0.97 Å, 1 Mg at 2.05 Å
O ×4 at 0.2050 0.8556 0.6578; neighbours 2 H at 0.97 Å, 1 Mg at 2.05 Å
O ×4 at 0.9745 0.9195 0.8429; neighbours 2 H at 0.97 Å, 1 Mg at 2.07 Å
O ×4 at 0.8609 0.8476 0.5950; neighbours 2 H at 0.97 Å, 1 Mg at 2.04 Å
O ×4 at 0.8093 0.7654 0.8182; neighbours 2 H at 0.97 Å, 1 Mg at 2.05 Å
O ×4 at 0.7557 0.6518 0.5354; neighbours 2 H at 0.97 Å
O ×4 at 0.7410 0.4839 0.5459; neighbours 2 H at 0.97 Å
O ×2 at 0.5000 0.5000 0.0000; neighbours 2 Ru at 1.77 Å
Volume 701.8 Å³ per formula unit, formation energy −1.206 eV/atom

Li3CrO4
Space group C2/c (No. 15), 64 atoms in the conventional cell
Cell: a = 7.890 Å, b = 8.133 Å, c = 9.012 Å, β = 114.26 °
Li ×8 at 0.6783 0.6214 0.3578; neighbours 6 O at 1.98–2.31 Å
Li ×8 at 0.8138 0.6322 0.1254; neighbours 6 O at 1.99–2.20 Å
Li ×8 at 0.9313 0.3876 0.3804; neighbours 6 O at 1.97–2.28 Å
Cr ×8 at 0.9334 0.8581 0.3864; neighbours 6 O at 1.69–2.16 Å
O ×8 at 0.6573 0.3791 0.3594; neighbours 2 Cr at 1.89–2.04 Å, 4 Li at 1.98–2.20 Å
O ×8 at 0.7892 0.3835 0.1377; neighbours 1 Cr at 1.69 Å, 5 Li at 2.01–2.31 Å
O ×8 at 0.9384 0.6407 0.3824; neighbours 1 Cr at 1.77 Å, 5 Li at 1.97–2.11 Å
O ×8 at 0.9471 0.1238 0.3945; neighbours 2 Cr at 1.81–2.16 Å, 4 Li at 1.98–2.15 Å
Volume 65.9 Å³ per formula unit, formation energy −2.115 eV/atom